Relaxed crystal structure (calculated, ±0.7 kcal/mol per atom)

RbLi2O3
Space group P2_1/m (No. 11), 12 atoms in the conventional cell
Cell: a = 4.138 Å, b = 5.790 Å, c = 6.990 Å, β = 105.25 °
Rb ×2 at 0.3727 0.2500 0.5956; neighbours 7 O at 2.69–3.07 Å
Li ×4 at 0.2058 0.9467 0.9127; neighbours 5 O at 1.92–2.05 Å
O ×2 at 0.9935 0.2500 0.9119; neighbours 1 O at 1.51 Å, 4 Li at 1.96–2.00 Å, 2 Rb at 2.92–3.03 Å
O ×2 at 0.7877 0.2500 0.3147; neighbours 2 Li at 1.96 Å, 4 Rb at 2.69–3.07 Å
O ×2 at 0.3690 0.2500 0.9955; neighbours 1 O at 1.51 Å, 4 Li at 1.92–2.05 Å, 1 Rb at 2.80 Å
Volume 80.8 Å³ per formula unit, formation energy -178 kcal/mol

---

Relaxed crystal structures (±0.03 eV per atom)

Rb4LiS4O16
Space group P4_1 (No. 76), 100 atoms in the conventional cell
Cell: a = 7.636 Å, c = 28.988 Å
Rb ×4 at 0.7917 0.9479 0.4542
Rb ×4 at 0.3507 0.6279 0.4526
Rb ×4 at 0.0280 0.3538 0.8379
Rb ×4 at 0.4867 0.7012 0.8308
Li ×4 at 0.9361 0.7172 0.0252
S ×4 at 0.1769 0.5333 0.9562
S ×4 at 0.1360 0.6510 0.2088
S ×4 at 0.0072 0.8625 0.8255
S ×4 at 0.7559 0.4852 0.0893
O ×4 at 0.3040 0.4223 0.9782
O ×4 at 0.2272 0.5860 0.9078
O ×4 at 0.1338 0.6852 0.9838
O ×4 at 0.0209 0.4327 0.9403
O ×4 at 0.2708 0.7404 0.2346
O ×4 at 0.0070 0.7785 0.1876
O ×4 at 0.9986 0.5734 0.2393
O ×4 at 0.2059 0.5268 0.1765
O ×4 at 0.1267 0.7406 0.8043
O ×4 at 0.8578 0.7711 0.8482
O ×4 at 0.0760 0.9411 0.8691
O ×4 at 0.9521 0.9991 0.7938
O ×4 at 0.6545 0.6443 0.1015
O ×4 at 0.9240 0.5374 0.0675
O ×4 at 0.7909 0.3818 0.1312
O ×4 at 0.6541 0.3786 0.0561
Volume 422.5 Å³ per formula unit, formation energy -42.52 eV per formula unit

---

Rb2LiSb2O4
Space group P1 (No. 1), 9 atoms in the conventional cell
Cell: a = 5.629 Å, b = 6.330 Å, c = 6.986 Å, α = 67.78 °, β = 69.49 °, γ = 72.70 °
Rb ×1 at 0.5451 0.6842 0.1101
Rb ×1 at 0.5829 0.3218 0.7478
Li ×1 at 0.1435 0.3430 0.1914
Sb ×1 at 0.1679 0.8778 0.7055
Sb ×1 at 0.7412 0.0120 0.3394
O ×1 at 0.8116 0.2865 0.3410
O ×1 at 0.4625 0.1381 0.2072
O ×1 at 0.5269 0.9192 0.6523
O ×1 at 0.1694 0.6153 0.9553
Volume 211.9 Å³ per formula unit, formation energy -13.82 eV per formula unit